# Crystal structures (calculated, ±5 kJ/mol per atom)

### W2Fe2C
Space group Fd-3m (No. 227), 120 atoms in the conventional cell, origin choice 2
Cell: a = 11.218 Å
Fe ×32 at 0.2059 0.7059 0.7059
Fe ×16 at 0.0000 0.0000 0.0000
W ×48 at 0.8750 0.5691 0.8750
C ×16 at 0.0000 0.0000 0.5000
C ×8 at 0.8750 0.3750 0.8750
Volume 58.8 Å³ per formula unit, formation energy 73 kJ/mol

### W6Fe6C
Space group Fd-3m (No. 227), 104 atoms in the conventional cell, origin choice 2
Cell: a = 10.899 Å
Fe ×32 at 0.9552 0.7948 0.9552
Fe ×16 at 0.2500 0.7500 0.5000
W ×48 at 0.0712 0.3750 0.8750
C ×8 at 0.1250 0.6250 0.1250
Volume 161.8 Å³ per formula unit, formation energy 16 kJ/mol
Same arrangement of atoms: Mo6Co6C

### W3Fe3C
Space group Fd-3m (No. 227), 112 atoms in the conventional cell, origin choice 2
Cell: a = 11.113 Å
Fe ×32 at 0.0432 0.2068 0.0432
Fe ×16 at 0.0000 0.5000 0.5000
W ×48 at 0.9297 0.1250 0.6250
C ×16 at 0.2500 0.0000 0.7500
Volume 85.8 Å³ per formula unit, formation energy 4 kJ/mol
Same arrangement of atoms: V3Fe3C, Zr3Fe3C, Zr3V3C, Mo3Mn3C

### W2Fe21C6
Space group Fm-3m (No. 225), 116 atoms in the conventional cell
Cell: a = 10.473 Å
Fe ×32 at 0.1163 0.8837 0.8837
Fe ×48 at 0.8297 0.6703 0.0000
Fe ×4 at 0.0000 0.0000 0.5000
W ×8 at 0.7500 0.7500 0.7500
C ×24 at 0.5000 0.5000 0.7782
Volume 287.2 Å³ per formula unit, formation energy 172 kJ/mol
Same arrangement of atoms: Co21B6Sn2, Co21In2B6

### Y2Fe17C2
Space group C2/m (No. 12), 42 atoms in the conventional cell
Cell: a = 9.656 Å, b = 8.571 Å, c = 6.491 Å, β = 98.61 °
Y ×4 at 0.3440 0.0000 0.1616
Fe ×4 at 0.0963 0.0000 0.4042
Fe ×4 at 0.6541 0.0000 0.3528
Fe ×8 at 0.4024 0.2535 0.8421
Fe ×4 at 0.5000 0.2104 0.5000
Fe ×8 at 0.6421 0.6423 0.7833
Fe ×2 at 0.5000 0.5000 0.0000
Fe ×4 at 0.2500 0.7500 0.5000
C ×4 at 0.7500 0.7500 0.0000
Volume 265.6 Å³ per formula unit, formation energy −86 kJ/mol

### Y2Fe17C3
Space group R-3m (No. 166), 66 atoms in the conventional cell
Cell: a = 8.644 Å, c = 12.489 Å
Y ×6 at 0.6667 0.3333 0.9907
Fe ×9 at 0.1667 0.8333 0.8333
Fe ×18 at 0.6169 0.9503 0.6667
Fe ×18 at 0.4964 0.5036 0.8465
Fe ×6 at 0.6667 0.3333 0.2378
C ×9 at 0.5000 0.5000 0.0000
Volume 269.4 Å³ per formula unit, formation energy −130 kJ/mol
Same arrangement of atoms: Sm2Fe17C3, Dy2Fe17C3, Er2Fe17C3, Nd2Fe17C3

* * *

# Crystal structure (±1.2 kcal/mol per atom)

Y4Fe34C3
Space group P-1 (No. 2), 41 atoms in the conventional cell
Cell: a = 6.453 Å, b = 6.473 Å, c = 12.864 Å, α = 83.41 °, β = 83.23 °, γ = 83.54 °
Y ×2; neighbours 2 C at 2.49 Å, 19 Fe at 3.05–3.34 Å, 1 Y at 3.92 Å
Y ×2; neighbours 1 C at 2.50 Å, 19 Fe at 3.01–3.30 Å, 1 Y at 3.93 Å
Fe ×2; neighbours 1 C at 1.86 Å, 10 Fe at 2.42–2.72 Å, 2 Y at 3.09–3.12 Å
Fe ×2; neighbours 1 C at 1.86 Å, 10 Fe at 2.43–2.72 Å, 2 Y at 3.11–3.14 Å
Fe ×2; neighbours 1 C at 1.86 Å, 10 Fe at 2.42–2.73 Å, 2 Y at 3.09–3.14 Å
Fe ×2; neighbours 10 Fe at 2.43–2.76 Å, 2 Y at 3.01–3.07 Å
Fe ×2; neighbours 10 Fe at 2.43–2.76 Å, 2 Y at 3.05 Å
Fe ×2; neighbours 10 Fe at 2.43–2.75 Å, 2 Y at 3.02–3.08 Å
Fe ×2; neighbours 13 Fe at 2.39–2.76 Å, 1 Y at 3.05 Å
Fe ×2; neighbours 13 Fe at 2.39–2.76 Å, 1 Y at 3.04 Å
Fe ×1; neighbours 10 Fe at 2.42–2.64 Å, 2 Y at 3.29 Å
Fe ×1; neighbours 10 Fe at 2.43–2.60 Å, 2 Y at 3.27 Å
Fe ×2; neighbours 10 Fe at 2.42–2.63 Å, 2 Y at 3.28–3.30 Å
Fe ×2; neighbours 10 Fe at 2.42–2.64 Å, 2 Y at 3.28–3.34 Å
Fe ×2; neighbours 9 Fe at 2.47–2.68 Å, 3 Y at 3.06–3.33 Å
Fe ×2; neighbours 9 Fe at 2.47–2.66 Å, 3 Y at 3.06–3.30 Å
Fe ×2; neighbours 1 C at 1.92 Å, 9 Fe at 2.47–2.67 Å, 3 Y at 3.11–3.28 Å
Fe ×2; neighbours 1 C at 1.91 Å, 9 Fe at 2.47–2.68 Å, 3 Y at 3.12–3.23 Å
Fe ×2; neighbours 1 C at 1.91 Å, 9 Fe at 2.47–2.68 Å, 3 Y at 3.11–3.27 Å
Fe ×2; neighbours 9 Fe at 2.46–2.66 Å, 3 Y at 3.07–3.29 Å
C ×2; neighbours 4 Fe at 1.86–1.92 Å, 2 Y at 2.49 Å
C ×1; neighbours 4 Fe at 1.86–1.91 Å, 2 Y at 2.50 Å
Volume 527.4 Å³ per formula unit, formation energy −30 kcal/mol